# Relaxed crystal structure (calculated, machine-learned potential, ±0.05 eV per atom)

### YBC
Space group P6_3/mmc (No. 194), 6 atoms in the conventional cell
Cell: a = 3.021 Å, c = 7.969 Å
Y ×2 at 0.0000 0.0000 0.0000; neighbours 6 B at 2.65 Å, 6 C at 2.65 Å, 8 Y at 3.02–3.98 Å
B ×2 at 0.6667 0.3333 0.2500; neighbours 3 C at 1.74 Å, 6 Y at 2.65 Å
C ×2 at 0.6667 0.3333 0.7500; neighbours 3 B at 1.74 Å, 6 Y at 2.65 Å
Volume 31.5 Å³ per formula unit, formation energy -1.19 eV per formula unit